Lowest-energy products of mixtures of solids, 0 K (calculated, from a machine-learned potential)

ZrBr4 + HoBr3: no products of lower energy found

CsF + 2 XeF4 → XeF2 + CsXeF7
Formation energies (eV): CsF -5.755; XeF4 -2.721; XeF2 -1.571; CsXeF7 -10.084.
ΔE = 1×(-1.571) + 1×(-10.084) − 1×(-5.755) − 2×(-2.721) ≈ -0.46 ± 0.09 eV

Al2S3 + Ru: no products of lower energy found


8 FeBr3 + 6 Ti → 5 Fe + 3 FeBr2 + 6 TiBr3
Formation energies (kJ/mol): FeBr3 -253.1; Ti 0.0; Fe 0.0; FeBr2 -234.1; TiBr3 -540.2.
ΔE = 5×(0.0) + 3×(-234.1) + 6×(-540.2) − 8×(-253.1) − 6×(0.0) ≈ -1919 ± 70 kJ/mol

FeF3 + VF5: no products of lower energy found

MgI2 + 2 Cs → Mg + 2 CsI
Formation energies (kJ/mol): MgI2 -367; Cs 0; Mg 0; CsI -348.
ΔE = 1×(0) + 2×(-348) − 1×(-367) − 2×(0) = -329 ± 10 kJ/mol

TmBr3 + ThBr4: no products of lower energy found

RuBr3 + RbBr: no products of lower energy found

TiCl4 + DyCl3: no products of lower energy found

Ag2Se + SrSe: no products of lower energy found

OsTe2 + 4 Rb → Os + 2 Rb2Te
Formation energies (kJ/mol): OsTe2 -49.50; Rb 0.00; Os 0.00; Rb2Te -339.53.
ΔE = 1×(0.00) + 2×(-339.53) − 1×(-49.50) − 4×(0.00) ≈ -630 ± 30 kJ/mol